Crystal structures of Al2W3O12 (computed, machine-learned potential, ±3 kcal/mol)

1) P1, 183.6 Å³ per formula unit, energy above the lowest 41.0 kcal/mol; a = 4.533 Å, b = 5.417 Å, c = 7.495 Å, α = 87.8 °, β = 87.8 °, γ = 87.7 °
   Al: 6 O at 1.82–1.99 Å
   W: 6 O at 1.75–2.32 Å
   O: 1 to 2 W at 1.75–2.32 Å, 0 to 2 Al at 1.82–1.99 Å
2) P2_1/c, 260.4 Å³ per formula unit, energy above the lowest 0.0 kcal/mol; a = 9.061 Å, b = 9.134 Å, c = 15.506 Å, β = 125.7 °
   Al: 6 O at 1.86–1.91 Å
   W: 4 O at 1.76 Å
   O: 1 W at 1.76 Å, 1 Al at 1.86–1.91 Å
3) Pbcn, 260.5 Å³ per formula unit, energy above the lowest 0.0 kcal/mol; a = 12.587 Å, b = 9.061 Å, c = 9.136 Å
   Al: 6 O at 1.86–1.91 Å
   W: 4 O at 1.76 Å
   O: 1 W at 1.76 Å, 1 Al at 1.86–1.91 Å

---

Crystal structures of Al3BC3 (±7 meV/atom)

a) P6_3cm, 79.3 Å³ per formula unit, relative energy 0 meV/atom; a = 5.885 Å, c = 15.861 Å
   Al: 4 C at 1.97–2.26 Å, 3 to 6 Al at 2.70–2.96 Å
   B: 2 C at 1.43 Å
   C: 0 to 1 B at 1.43 Å, 3 to 5 Al at 1.97–2.26 Å
b) P6_3/mmc, 79.1 Å³ per formula unit, relative energy 5 meV/atom; a = 3.400 Å, c = 15.809 Å
   Al: 3 to 4 C at 1.96–2.02 Å, 3 to 6 Al at 2.82 Å
   B: 2 C at 1.44 Å
   C: 3 to 5 Al at 1.96–2.02 Å, 0 to 1 B at 1.44 Å